## Crystal structures (computed, ±0.07 eV per atom)

### MgCu2Mn4O8
Space group P1 (No. 1), 15 atoms in the conventional cell
Cell: a = 5.714 Å, b = 5.846 Å, c = 6.268 Å, α = 62.97 °, β = 65.67 °, γ = 88.99 °
Mg ×1; neighbours 4 O at 1.94–1.99 Å
Mn ×1; neighbours 4 O at 2.00–2.13 Å
Mn ×1; neighbours 6 O at 1.90–2.38 Å, 2 Mn at 2.74–2.81 Å
Mn ×1; neighbours 5 O at 1.86–2.23 Å, 1 Mn at 2.74 Å
Mn ×1; neighbours 5 O at 1.90–2.25 Å, 1 Mn at 2.81 Å
Cu ×1; neighbours 4 O at 1.90–2.37 Å, 1 Cu at 2.29 Å
Cu ×1; neighbours 4 O at 1.90–2.31 Å, 1 Cu at 2.29 Å
O ×1; neighbours 2 Mn at 1.91–1.96 Å, 1 Mg at 1.99 Å
O ×1; neighbours 2 Mn at 1.90 Å, 2 Cu at 1.90–2.31 Å
O ×1; neighbours 2 Mn at 1.86–2.13 Å, 1 Mg at 1.98 Å
O ×1; neighbours 2 Mn at 1.90–2.00 Å, 1 Mg at 1.94 Å, 1 Cu at 1.99 Å
O ×1; neighbours 2 Cu at 1.90–2.37 Å, 2 Mn at 1.92 Å
O ×1; neighbours 2 Mn at 1.88–2.01 Å, 1 Mg at 1.94 Å, 1 Cu at 1.98 Å
O ×1; neighbours 1 Cu at 1.97 Å, 4 Mn at 2.04–2.25 Å
O ×1; neighbours 1 Cu at 1.91 Å, 4 Mn at 2.00–2.38 Å
Volume 166.2 Å³ per formula unit, formation energy -25.96 eV per formula unit

### SrTi7N10
Space group Pc (No. 7), 36 atoms in the conventional cell
Cell: a = 6.105 Å, b = 6.190 Å, c = 12.654 Å, β = 91.67 °
Sr ×2; neighbours 6 N at 2.37–3.27 Å
Ti ×2; neighbours 5 N at 1.84–2.35 Å, 1 Ti at 2.86 Å
Ti ×2; neighbours 5 N at 1.83–2.35 Å, 1 Ti at 2.86 Å
Ti ×2; neighbours 5 N at 1.79–2.14 Å, 2 Ti at 2.87–2.89 Å
Ti ×2; neighbours 5 N at 1.87–2.10 Å, 1 Ti at 2.89 Å
Ti ×2; neighbours 5 N at 1.82–2.11 Å, 1 Ti at 2.88 Å
Ti ×2; neighbours 5 N at 1.82–2.08 Å, 1 Ti at 2.88 Å
Ti ×2; neighbours 5 N at 1.82–2.03 Å, 1 Ti at 2.87 Å
N ×2; neighbours 2 Ti at 1.82–1.84 Å, 1 Sr at 2.53 Å
N ×2; neighbours 3 Ti at 1.87–2.07 Å, 1 Sr at 2.63 Å
N ×2; neighbours 3 Ti at 1.82–2.02 Å
N ×2; neighbours 2 Ti at 1.79–1.83 Å, 1 Sr at 2.37 Å
N ×2; neighbours 4 Ti at 2.03–2.08 Å
N ×2; neighbours 3 Ti at 1.82–2.01 Å, 1 Sr at 2.55 Å
N ×2; neighbours 4 Ti at 2.03–2.14 Å, 1 Sr at 2.77 Å
N ×2; neighbours 4 Ti at 2.04–2.09 Å, 1 Sr at 3.27 Å
N ×2; neighbours 5 Ti at 2.03–2.35 Å
N ×2; neighbours 5 Ti at 2.03–2.35 Å
Volume 239.0 Å³ per formula unit, formation energy -23.16 eV per formula unit

### U2Ru2RhSi5
Space group C2/c (No. 15), 40 atoms in the conventional cell
Cell: a = 11.115 Å, b = 11.720 Å, c = 5.647 Å, β = 118.71 °
U ×8; neighbours 10 Si at 2.96–3.28 Å, 5 Ru at 2.98–3.52 Å, 2 Rh at 3.36–3.41 Å, 4 U at 3.87–4.26 Å
Si ×8; neighbours 1 Ru at 2.35 Å, 2 Rh at 2.41–2.49 Å, 2 Si at 2.51–2.54 Å, 4 U at 2.96–3.14 Å
Si ×4; neighbours 4 Ru at 2.39–2.44 Å, 4 U at 2.97–3.22 Å
Si ×4; neighbours 2 Ru at 2.34 Å, 1 Rh at 2.41 Å, 2 Si at 2.51 Å, 4 U at 3.07–3.28 Å
Si ×4; neighbours 2 Ru at 2.46 Å, 2 Si at 2.54 Å, 1 Rh at 2.61 Å, 4 U at 3.08–3.18 Å
Ru ×8; neighbours 5 Si at 2.34–2.46 Å, 5 U at 2.98–3.52 Å, 1 Ru at 3.06 Å
Rh ×4; neighbours 6 Si at 2.41–2.61 Å, 2 Rh at 2.82 Å, 4 U at 3.36–3.41 Å
Volume 161.3 Å³ per formula unit, formation energy -7.18 eV per formula unit

### MgTb2Mo2Cl2O8
Space group C2 (No. 5), 30 atoms in the conventional cell
Cell: a = 10.608 Å, b = 7.077 Å, c = 6.874 Å, β = 110.03 °
Tb ×4; neighbours 6 O at 2.26–2.50 Å, 2 Cl at 2.87–2.96 Å
Mg ×2; neighbours 4 O at 2.10–2.16 Å, 2 Cl at 2.54 Å
Mo ×4; neighbours 4 O at 1.81–1.83 Å
Cl ×4; neighbours 1 Mg at 2.54 Å, 2 Tb at 2.87–2.96 Å
O ×4; neighbours 1 Mo at 1.83 Å, 1 Mg at 2.10 Å, 1 Tb at 2.35 Å
O ×4; neighbours 1 Mo at 1.81 Å, 2 Tb at 2.30–2.50 Å
O ×4; neighbours 1 Mo at 1.83 Å, 1 Mg at 2.16 Å, 1 Tb at 2.29 Å
O ×4; neighbours 1 Mo at 1.83 Å, 2 Tb at 2.26–2.39 Å
Volume 242.4 Å³ per formula unit, formation energy -38.47 eV per formula unit

### Dy3Pd2Ga9
Space group Immm (No. 71), 28 atoms in the conventional cell
Cell: a = 4.220 Å, b = 9.442 Å, c = 12.382 Å
Dy ×2; neighbours 12 Ga at 3.12–3.15 Å, 4 Pd at 3.62 Å, 4 Dy at 3.74–4.22 Å
Dy ×4; neighbours 2 Pd at 3.03 Å, 14 Ga at 3.05–3.51 Å, 3 Dy at 3.74–4.22 Å
Ga ×8; neighbours 4 Ga at 2.55–2.69 Å, 2 Pd at 2.73 Å, 4 Dy at 3.05–3.35 Å
Ga ×8; neighbours 4 Ga at 2.49–2.69 Å, 1 Pd at 2.57 Å, 5 Dy at 3.05–3.51 Å
Ga ×2; neighbours 4 Ga at 2.67 Å, 4 Pd at 2.76 Å, 4 Dy at 3.23 Å
Pd ×4; neighbours 8 Ga at 2.57–2.76 Å, 4 Dy at 3.03–3.62 Å
Volume 246.7 Å³ per formula unit, formation energy -10.71 eV per formula unit

### Sr7ZrSi6O21
Space group R-3 (No. 148), 105 atoms in the conventional cell
Cell: a = 13.404 Å, c = 9.668 Å
Sr ×18; neighbours 9 O at 2.42–3.35 Å
Sr ×3; neighbours 6 O at 2.52 Å
Zr ×3; neighbours 6 O at 2.07 Å
Si ×18; neighbours 4 O at 1.59–1.66 Å
O ×18; neighbours 1 Si at 1.59 Å, 3 Sr at 2.50–3.13 Å
O ×18; neighbours 1 Si at 1.61 Å, 3 Sr at 2.42–2.64 Å
O ×18; neighbours 1 Si at 1.63 Å, 1 Zr at 2.07 Å, 2 Sr at 2.59–3.35 Å
O ×9; neighbours 2 Si at 1.66 Å, 4 Sr at 2.99–3.24 Å
Volume 501.4 Å³ per formula unit, formation energy -119.77 eV per formula unit


## Crystal structure (±0.05 eV/atom)

### Li2EuIn
Space group Fm-3m (No. 225), 16 atoms in the conventional cell
Cell: a = 7.182 Å
Li ×8 at 0.7500 0.2500 0.2500
Eu ×4 at 0.0000 0.0000 0.0000
In ×4 at 0.0000 0.5000 0.0000
Volume 92.6 Å³ per formula unit, formation energy -0.279 eV/atom